# Isostructural Rb2QPdF6, Q = Li, Na and K, I4/mmm (No. 139) (calculated, from a machine-learned potential, ±0.03 eV per atom)

compound,a (Å),c (Å),volume per formula unit (Å³),Q–F distance (Å),energy of formation (eV per formula unit)
Rb2LiPdF6,5.812,8.276,139.8,1.96,-24.37
Rb2NaPdF6,5.914,8.748,153.0,2.22,-24.24
Rb2KPdF6,6.202,9.226,177.4,2.45,-23.87

* * *

# Rb2Pd polymorphs (±1.9 kJ/mol)

a) Fm-3m, 128.7 Å³ per formula unit, energy above the lowest 0.0 kJ/mol; a = 8.015 Å
   Rb (0.250, 0.250, 0.750): 4 Pd at 3.47 Å, 6 Rb at 4.01 Å
   Pd (0.000, 0.000, 0.500): 8 Rb at 3.47 Å
b) Fm-3m, 129.2 Å³ per formula unit, energy above the lowest 0.0 kJ/mol; a = 8.024 Å
   Rb (0.250, 0.750, 0.750): 4 Pd at 3.47 Å, 6 Rb at 4.01 Å
   Pd (0.500, 0.000, 0.000): 8 Rb at 3.47 Å